# Relaxed crystal structure (calculated, ±0.03 eV/atom)

Rb2NaAsF6
Space group Fm-3m (No. 225), 40 atoms in the conventional cell
Cell: a = 8.586 Å
Rb ×8 at 0.7500 0.7500 0.7500; neighbours 12 F at 3.04 Å
Na ×4 at 0.5000 0.0000 0.0000; neighbours 6 F at 2.25 Å
As ×4 at 0.0000 0.0000 0.0000; neighbours 6 F at 2.04 Å
F ×24 at 0.7376 0.0000 0.5000; neighbours 1 As at 2.04 Å, 1 Na at 2.25 Å, 4 Rb at 3.04 Å
Volume 158.3 Å³ per formula unit, formation energy -2.667 eV/atom